Crystal structures (computed, ±0.05 eV per atom)

### Cs3ZnBr5
Space group I4/mcm (No. 140), 36 atoms in the conventional cell
Cell: a = 9.444 Å, c = 15.037 Å
Cs ×8 at 0.8418 0.6582 0.0000; neighbours 8 Br at 3.52–3.70 Å
Cs ×4 at 0.0000 0.0000 0.2500; neighbours 10 Br at 3.76–3.89 Å
Zn ×4 at 0.5000 0.0000 0.2500; neighbours 4 Br at 2.40 Å
Br ×4 at 0.0000 0.0000 0.5000; neighbours 6 Cs at 3.56–3.76 Å
Br ×16 at 0.1451 0.3549 0.3442; neighbours 1 Zn at 2.40 Å, 5 Cs at 3.52–3.89 Å
Volume 335.3 Å³ per formula unit, formation energy -16.33 eV per formula unit
Same arrangement of atoms: Cs3MnH5, Cs3MnCl5, Ba3SnS5, K3ZnH5

### Lu4Rh
Space group Fd-3m (No. 227), 40 atoms in the conventional cell, origin choice 2
Cell: a = 10.505 Å
Lu ×32 at 0.2638 0.7638 0.2638; neighbours 1 Rh at 2.53 Å, 12 Lu at 3.30–4.12 Å
Rh ×8 at 0.8750 0.8750 0.3750; neighbours 4 Lu at 2.53 Å
Volume 144.9 Å³ per formula unit, formation energy 1.02 eV per formula unit
Same arrangement of atoms: Sc4Ni, Th4Os, Tb4Al, Ho4Ni

### ThP4O12
Space group P2_1/c (No. 14), 68 atoms in the conventional cell
Cell: a = 6.731 Å, b = 12.901 Å, c = 12.630 Å, β = 107.63 °
Th ×4 at 0.0065 0.8326 0.2758; neighbours 8 O at 2.31–2.56 Å
P ×4 at 0.5126 0.9382 0.2581; neighbours 4 O at 1.48–1.64 Å
P ×4 at 0.6624 0.0086 0.4867; neighbours 4 O at 1.45–1.62 Å, 1 P at 2.32 Å
P ×4 at 0.1621 0.0778 0.1736; neighbours 4 O at 1.49–1.61 Å
P ×4 at 0.9933 0.7706 0.9870; neighbours 4 O at 1.50–1.63 Å
O ×4 at 0.4658 0.0840 0.4802; neighbours 2 P at 1.60–1.62 Å
O ×4 at 0.3937 0.0340 0.1908; neighbours 2 P at 1.57–1.61 Å
O ×4 at 0.6576 0.8944 0.2024; neighbours 1 P at 1.48 Å, 1 Th at 2.39 Å
O ×4 at 0.6676 0.9981 0.3664; neighbours 2 P at 1.54–1.64 Å
O ×4 at 0.1757 0.7368 0.4395; neighbours 1 P at 1.52 Å, 1 Th at 2.38 Å
O ×4 at 0.6315 0.3703 0.2056; neighbours 1 P at 1.48 Å, 1 Th at 2.43 Å
O ×4 at 0.8921 0.6148 0.4503; neighbours 2 P at 1.57–1.63 Å
O ×4 at 0.8370 0.6911 0.9244; neighbours 1 P at 1.51 Å, 1 Th at 2.49 Å
O ×4 at 0.0265 0.9900 0.1847; neighbours 1 P at 1.49 Å, 1 Th at 2.36 Å
O ×4 at 0.1703 0.1676 0.2491; neighbours 1 P at 1.49 Å, 1 Th at 2.41 Å
O ×4 at 0.1397 0.9643 0.4327; neighbours 1 P at 1.45 Å, 1 Th at 2.56 Å
O ×4 at 0.0434 0.7710 0.1111; neighbours 1 P at 1.50 Å, 1 Th at 2.31 Å
Volume 261.3 Å³ per formula unit, formation energy -46.10 eV per formula unit

### Fe3O4F2
Space group P-1 (No. 2), 18 atoms in the conventional cell
Cell: a = 4.530 Å, b = 5.464 Å, c = 7.525 Å, α = 85.11 °, β = 89.83 °, γ = 89.82 °
Fe ×2 at 0.5449 0.8348 0.6565; neighbours 4 O at 1.86–2.00 Å, 2 F at 2.06–2.10 Å
Fe ×1 at 0.5000 0.5000 0.0000; neighbours 4 O at 1.96 Å, 2 F at 1.97 Å
Fe ×2 at 0.0042 0.3213 0.6844; neighbours 4 O at 1.93 Å, 2 F at 2.04–2.07 Å
Fe ×1 at 0.0000 0.0000 0.0000; neighbours 4 O at 1.83–1.84 Å, 2 F at 2.01 Å
O ×2 at 0.7979 0.0349 0.7896; neighbours 3 Fe at 1.83–1.93 Å
O ×2 at 0.7963 0.7236 0.0876; neighbours 3 Fe at 1.84–1.97 Å
O ×2 at 0.6977 0.5324 0.7673; neighbours 3 Fe at 1.91–1.96 Å
O ×2 at 0.7053 0.8756 0.4282; neighbours 3 Fe at 1.86–2.00 Å
F ×2 at 0.8021 0.3721 0.4370; neighbours 3 Fe at 2.04–2.10 Å
F ×2 at 0.7134 0.2172 0.1177; neighbours 3 Fe at 1.97–2.06 Å
Volume 92.8 Å³ per formula unit, formation energy -16.02 eV per formula unit

### NaMg14WO16
Space group P4/mmm (No. 123), 32 atoms in the conventional cell
Cell: a = 8.470 Å, c = 4.225 Å
Na ×1 at 0.0000 0.0000 0.0000; neighbours 6 O at 2.11–2.24 Å
Mg ×2 at 0.0000 0.5000 0.0000; neighbours 6 O at 1.99–2.12 Å
Mg ×4 at 0.0000 0.2445 0.5000; neighbours 6 O at 2.07–2.16 Å
Mg ×4 at 0.5000 0.2404 0.5000; neighbours 6 O at 2.04–2.20 Å
Mg ×4 at 0.2424 0.2424 0.0000; neighbours 6 O at 2.06–2.18 Å
W ×1 at 0.5000 0.5000 0.0000; neighbours 6 O at 2.11 Å
O ×4 at 0.2646 0.0000 0.0000; neighbours 5 Mg at 1.99–2.12 Å, 1 Na at 2.24 Å
O ×4 at 0.2503 0.5000 0.0000; neighbours 5 Mg at 2.11–2.18 Å, 1 W at 2.12 Å
O ×4 at 0.2523 0.2523 0.5000; neighbours 6 Mg at 2.10–2.14 Å
O ×1 at 0.0000 0.0000 0.5000; neighbours 4 Mg at 2.07 Å, 2 Na at 2.11 Å
O ×2 at 0.0000 0.5000 0.5000; neighbours 6 Mg at 2.04–2.16 Å
O ×1 at 0.5000 0.5000 0.5000; neighbours 2 W at 2.11 Å, 4 Mg at 2.20 Å
Volume 303.1 Å³ per formula unit, formation energy -91.62 eV per formula unit
Same arrangement of atoms: Mg14NiHfO16, LiMg14FeO16, Mg14CdFeO16, SrMg14CdO16

### Ca2MgC3O9
Space group C2/c (No. 15), 60 atoms in the conventional cell
Cell: a = 8.331 Å, b = 14.707 Å, c = 6.114 Å, β = 117.43 °
Ca ×8 at 0.7441 0.4173 0.0036; neighbours 6 O at 2.29–2.38 Å
Mg ×4 at 0.7500 0.7500 0.0000; neighbours 6 O at 2.05–2.21 Å
C ×4 at 0.0000 0.9030 0.2500; neighbours 3 O at 1.28 Å
C ×4 at 0.0000 0.5902 0.2500; neighbours 3 O at 1.28 Å
C ×4 at 0.5000 0.7501 0.2500; neighbours 3 O at 1.28 Å
O ×8 at 0.1417 0.8604 0.2760; neighbours 1 C at 1.28 Å, 1 Mg at 2.05 Å, 1 Ca at 2.35 Å
O ×8 at 0.1333 0.5458 0.2524; neighbours 1 C at 1.28 Å, 2 Ca at 2.29–2.33 Å
O ×8 at 0.6224 0.7058 0.2211; neighbours 1 C at 1.29 Å, 1 Mg at 2.17 Å, 1 Ca at 2.38 Å
O ×4 at 0.5000 0.5096 0.7500; neighbours 1 C at 1.28 Å, 2 Ca at 2.34 Å
O ×4 at 0.0000 0.6632 0.7500; neighbours 1 C at 1.28 Å, 2 Ca at 2.29 Å
O ×4 at 0.5000 0.8224 0.7500; neighbours 1 C at 1.29 Å, 2 Mg at 2.21 Å
Volume 166.2 Å³ per formula unit, formation energy -36.68 eV per formula unit

---

### CaCr4P4O16
Space group P1 (No. 1), 25 atoms in the conventional cell
Cell: a = 5.483 Å, b = 6.326 Å, c = 9.211 Å, α = 76.42 °, β = 82.16 °, γ = 78.66 °
Ca ×1 at 0.0782 0.0600 0.6810
Cr ×1 at 0.6813 0.3460 0.9203
Cr ×1 at 0.1375 0.5491 0.7134
Cr ×1 at 0.8643 0.4452 0.2889
Cr ×1 at 0.3200 0.6550 0.0898
P ×1 at 0.7999 0.7883 0.9638
P ×1 at 0.6959 0.6536 0.5921
P ×1 at 0.3064 0.3546 0.4052
P ×1 at 0.1968 0.2086 0.0382
O ×1 at 0.6039 0.6743 0.9210
O ×1 at 0.0584 0.7040 0.8827
O ×1 at 0.7558 0.0346 0.8952
O ×1 at 0.1993 0.2633 0.8625
O ×1 at 0.8205 0.4337 0.7014
O ×1 at 0.8852 0.8002 0.6047
O ×1 at 0.4252 0.7283 0.6535
O ×1 at 0.2978 0.3734 0.5699
O ×1 at 0.7055 0.6115 0.4386
O ×1 at 0.5719 0.2879 0.3438
O ×1 at 0.1137 0.2006 0.4125
O ×1 at 0.1737 0.5657 0.3019
O ×1 at 0.7995 0.7292 0.1330
O ×1 at 0.2634 0.9664 0.0917
O ×1 at 0.9409 0.3068 0.1075
O ×1 at 0.3885 0.3326 0.0749
Volume 303.1 Å³ per formula unit, formation energy -62.14 eV per formula unit

---

### EuBrCl
Space group Pnma (No. 62), 12 atoms in the conventional cell
Cell: a = 7.753 Å, b = 4.509 Å, c = 9.012 Å
Eu ×4 at 0.7339 0.7500 0.6247
Br ×4 at 0.4719 0.7500 0.1685
Cl ×4 at 0.8565 0.7500 0.9334
Volume 78.8 Å³ per formula unit, formation energy -8.01 eV per formula unit

---

### Sr3Cr2S2O5
Space group C2/m (No. 12), 24 atoms in the conventional cell
Cell: a = 22.386 Å, b = 3.983 Å, c = 3.894 Å, β = 100.01 °
Sr ×2 at 0.5000 0.0000 0.5000
Sr ×4 at 0.1650 0.5000 0.6653
Cr ×4 at 0.0846 0.0000 0.0867
S ×4 at 0.1933 0.0000 0.1933
O ×4 at 0.0846 0.0000 0.5843
O ×4 at 0.0843 0.5000 0.0848
O ×2 at 0.0000 0.0000 0.0000
Volume 171.0 Å³ per formula unit, formation energy -28.39 eV per formula unit

---

### Rb4CO4
Space group Cmm2 (No. 35), 18 atoms in the conventional cell
Cell: a = 7.816 Å, b = 7.839 Å, c = 5.542 Å
Rb ×4 at 0.5000 0.2845 0.6267
Rb ×4 at 0.7156 0.5000 0.1947
C ×2 at 0.0000 0.5000 0.9096
O ×4 at 0.5000 0.8507 0.0589
O ×4 at 0.8502 0.5000 0.7603
Volume 169.8 Å³ per formula unit, formation energy -12.75 eV per formula unit

---

### Li2Mn2H3P4O16
Space group P1 (No. 1), 27 atoms in the conventional cell
Cell: a = 4.780 Å, b = 7.216 Å, c = 7.998 Å, α = 87.61 °, β = 89.81 °, γ = 75.78 °
Li ×1 at 0.6086 0.8468 0.8621
Li ×1 at 0.4251 0.1353 0.1308
Mn ×1 at 0.4977 0.0072 0.5003
Mn ×1 at 0.0139 0.4945 0.0030
P ×1 at 0.8850 0.2688 0.3420
P ×1 at 0.6339 0.2480 0.8507
P ×1 at 0.3824 0.7506 0.1490
P ×1 at 0.1210 0.7404 0.6559
H ×1 at 0.5659 0.5040 0.4547
H ×1 at 0.3047 0.4274 0.6205
H ×1 at 0.0516 0.9766 0.9966
O ×1 at 0.0300 0.6861 0.8318
O ×1 at 0.8676 0.8584 0.5583
O ×1 at 0.8606 0.3681 0.8391
O ×1 at 0.7572 0.4710 0.4037
O ×1 at 0.6445 0.6487 0.0465
O ×1 at 0.7493 0.0550 0.9409
O ×1 at 0.6527 0.1566 0.3280
O ×1 at 0.4464 0.8238 0.3118
O ×1 at 0.5215 0.2280 0.6777
O ×1 at 0.3532 0.8528 0.6716
O ×1 at 0.2645 0.9332 0.0288
O ×1 at 0.3858 0.3524 0.9656
O ×1 at 0.2517 0.5557 0.5602
O ×1 at 0.1619 0.6297 0.1644
O ×1 at 0.1279 0.1659 0.4567
O ×1 at 0.0054 0.2967 0.1655
Volume 267.2 Å³ per formula unit, formation energy -58.52 eV per formula unit

---

### MgFe12O12F12
Space group Pm (No. 6), 37 atoms in the conventional cell
Cell: a = 9.409 Å, b = 3.045 Å, c = 14.261 Å, β = 90.96 °
Mg ×1 at 0.9731 0.5000 0.4987
Fe ×1 at 0.0101 0.0000 0.0010
Fe ×1 at 0.0302 0.0000 0.3142
Fe ×1 at 0.0064 0.0000 0.6910
Fe ×1 at 0.2368 0.5000 0.1544
Fe ×1 at 0.2570 0.5000 0.4840
Fe ×1 at 0.2613 0.5000 0.8672
Fe ×1 at 0.5077 0.0000 0.3256
Fe ×1 at 0.5205 0.0000 0.9993
Fe ×1 at 0.5045 0.0000 0.6819
Fe ×1 at 0.7605 0.5000 0.1397
Fe ×1 at 0.5949 0.5000 0.4872
Fe ×1 at 0.7243 0.5000 0.8393
O ×1 at 0.1225 0.5000 0.2660
O ×1 at 0.0965 0.5000 0.9341
O ×1 at 0.1603 0.0000 0.0987
O ×1 at 0.1128 0.0000 0.4444
O ×1 at 0.3590 0.0000 0.9120
O ×1 at 0.4248 0.5000 0.3989
O ×1 at 0.6069 0.5000 0.9425
O ×1 at 0.5775 0.5000 0.6134
O ×1 at 0.6535 0.0000 0.1046
O ×1 at 0.6560 0.0000 0.4276
O ×1 at 0.6420 0.0000 0.7758
O ×1 at 0.9086 0.5000 0.0582
F ×1 at 0.1014 0.5000 0.6095
F ×1 at 0.1658 0.0000 0.7779
F ×1 at 0.3623 0.0000 0.2284
F ×1 at 0.3504 0.0000 0.5658
F ×1 at 0.4102 0.5000 0.0738
F ×1 at 0.3885 0.5000 0.7399
F ×1 at 0.6078 0.5000 0.2638
F ×1 at 0.8624 0.0000 0.2245
F ×1 at 0.8487 0.0000 0.8933
F ×1 at 0.8839 0.0000 0.5630
F ×1 at 0.9019 0.5000 0.3742
F ×1 at 0.8877 0.5000 0.7402
Volume 408.5 Å³ per formula unit, formation energy -78.14 eV per formula unit